## A2HgIn, A = Nd, Sm, Tb, Ho, Tm, Yb and Lu, space group Fm-3m (No. 225) (calculated, from a machine-learned potential, ±0.05 eV per atom)

- Nd2HgIn: a 7.596 Å, volume per formula unit 109.6 Å³, shortest distance from A 3.29 Å, energy of formation -2.47 eV per formula unit
- Sm2HgIn: a 7.537 Å, volume per formula unit 107.0 Å³, shortest distance from A 3.26 Å, energy of formation -2.52 eV per formula unit
- Tb2HgIn: a 7.418 Å, volume per formula unit 102.1 Å³, shortest distance from A 3.21 Å, energy of formation -2.46 eV per formula unit
- Ho2HgIn: a 7.352 Å, volume per formula unit 99.4 Å³, shortest distance from A 3.18 Å, energy of formation -2.47 eV per formula unit
- Tm2HgIn: a 7.310 Å, volume per formula unit 97.7 Å³, shortest distance from A 3.17 Å, energy of formation -2.37 eV per formula unit
- Yb2HgIn: a 7.514 Å, volume per formula unit 106.1 Å³, shortest distance from A 3.25 Å, energy of formation -2.33 eV per formula unit
- Lu2HgIn: a 7.251 Å, volume per formula unit 95.3 Å³, shortest distance from A 3.14 Å, energy of formation -2.19 eV per formula unit

---

## X2HgPb, X = Ce, Pr, Sm and Yb, space group Fm-3m (No. 225) (±0.05 eV/atom)

compound  a (Å)  X–Hg distance (Å)  formation energy from the elements (eV/atom)
Ce2HgPb   7.724  3.34               -0.657
Pr2HgPb   7.655  3.31               -0.694
Sm2HgPb   7.599  3.29               -0.701
Yb2HgPb   7.593  3.29               -0.689

---

## X2HgSn, X = La, Pr, Nd and Yb, space group Fm-3m (No. 225) (±5 kJ/mol per atom)

compound: La2HgSn, Pr2HgSn, Nd2HgSn, Yb2HgSn
a (Å): 7.767, 7.611, 7.572, 7.531
volume per formula unit (Å³): 117.1, 110.2, 108.5, 106.8
formation energy from the elements (kJ/mol): -287, -290, -290, -280

---

## T2MgN2, T = Ca, Sr and Ba, space group I4/mmm (No. 139) (±1.2 kcal/mol per atom)

Ca2MgN2: a 3.561 Å; c 13.353 Å; volume per formula unit 84.7 Å³; T–N distance 2.47 Å; formation energy from the elements −83 kcal/mol. Sr2MgN2: a 3.818 Å; c 13.671 Å; volume per formula unit 99.6 Å³; T–N distance 2.62 Å; formation energy from the elements −68 kcal/mol. Ba2MgN2: a 4.100 Å; c 13.920 Å; volume per formula unit 117.0 Å³; T–N distance 2.73 Å; formation energy from the elements −55 kcal/mol.